## Crystal structures (computed, machine-learned potential, ±0.03 eV/atom)

### Co5Te4Br2O12
Space group C2/c (No. 15), 92 atoms in the conventional cell
Cell: a = 20.198 Å, b = 5.248 Å, c = 16.322 Å, β = 124.61 °
Co ×4; neighbours 6 O at 2.02–2.33 Å
Co ×8; neighbours 5 O at 2.00–2.21 Å, 1 Br at 2.61 Å
Co ×8; neighbours 6 O at 2.03–2.27 Å
Te ×8; neighbours 3 O at 1.83–1.92 Å
Te ×8; neighbours 3 O at 1.88–1.89 Å
Br ×8; neighbours 1 Co at 2.61 Å
O ×8; neighbours 1 Te at 1.92 Å, 3 Co at 2.08–2.18 Å
O ×8; neighbours 1 Te at 1.88 Å, 2 Co at 2.03–2.08 Å
O ×8; neighbours 1 Te at 1.88 Å, 2 Co at 2.00–2.03 Å
O ×8; neighbours 1 Te at 1.89 Å, 3 Co at 2.08–2.33 Å
O ×8; neighbours 1 Te at 1.83 Å, 1 Co at 2.06 Å
O ×8; neighbours 1 Te at 1.88 Å, 3 Co at 2.02–2.27 Å
Volume 356.0 Å³ per formula unit, formation energy -1.180 eV/atom

### Co7Te4Br6O12
Space group C2/c (No. 15), 116 atoms in the conventional cell
Cell: a = 20.650 Å, b = 8.501 Å, c = 14.656 Å, β = 124.99 °
Co ×8; neighbours 4 O at 2.04–2.09 Å, 2 Br at 2.62–3.16 Å
Co ×8; neighbours 4 O at 1.99–2.14 Å, 2 Br at 2.53–2.73 Å
Co ×8; neighbours 4 O at 1.97–2.20 Å, 2 Br at 2.56–2.88 Å
Co ×4; neighbours 2 O at 1.94 Å, 4 Br at 2.66–2.72 Å
Te ×8; neighbours 3 O at 1.86–1.95 Å
Te ×8; neighbours 3 O at 1.85–1.88 Å
Br ×8; neighbours 3 Co at 2.66–2.88 Å
Br ×8; neighbours 2 Co at 2.53–2.62 Å
Br ×8; neighbours 3 Co at 2.56–3.16 Å
O ×8; neighbours 1 Te at 1.85 Å, 2 Co at 1.99–2.10 Å
O ×8; neighbours 1 Te at 1.88 Å, 2 Co at 1.94–1.97 Å
O ×8; neighbours 1 Te at 1.86 Å, 2 Co at 2.02 Å
O ×8; neighbours 1 Te at 1.86 Å, 2 Co at 2.04–2.07 Å
O ×8; neighbours 1 Te at 1.95 Å, 3 Co at 2.06–2.20 Å
O ×8; neighbours 1 Te at 1.89 Å, 2 Co at 2.01–2.09 Å
Volume 526.9 Å³ per formula unit, formation energy -1.083 eV/atom

### ZnCoTeBr2O3
Space group Pccn (No. 56), 64 atoms in the conventional cell
Cell: a = 10.574 Å, b = 15.864 Å, c = 7.686 Å
Zn ×8; neighbours 2 O at 1.95–1.99 Å, 2 Br at 2.37 Å
Co ×8; neighbours 4 O at 2.01–2.14 Å, 2 Br at 2.63–3.00 Å
Te ×8; neighbours 3 O at 1.87–1.89 Å
Br ×8; neighbours 1 Zn at 2.37 Å, 1 Co at 3.00 Å
Br ×8; neighbours 1 Zn at 2.38 Å, 1 Co at 2.63 Å
O ×8; neighbours 1 Te at 1.89 Å, 1 Zn at 1.99 Å, 1 Co at 2.02 Å
O ×8; neighbours 1 Te at 1.87 Å, 1 Zn at 1.95 Å, 1 Co at 2.08 Å
O ×8; neighbours 1 Te at 1.88 Å, 2 Co at 2.01–2.14 Å
Volume 161.2 Å³ per formula unit, formation energy -1.205 eV/atom

### CoPr3Br3
Space group I4_122 (No. 98), 56 atoms in the conventional cell
Cell: a = 11.852 Å, c = 11.353 Å
Pr ×16; neighbours 4 Br at 3.07–3.12 Å
Pr ×8; neighbours 4 Br at 3.02–3.13 Å
Co ×8
Br ×16; neighbours 4 Pr at 3.02–3.13 Å
Br ×8; neighbours 4 Pr at 3.07–3.11 Å
Volume 199.3 Å³ per formula unit, formation energy -1.346 eV/atom

### CoPr3Br3
Space group I4_132 (No. 214), 56 atoms in the conventional cell
Cell: a = 11.671 Å
Pr ×24; neighbours 4 Br at 3.07–3.11 Å
Co ×8
Br ×24; neighbours 4 Pr at 3.07–3.11 Å
Volume 198.7 Å³ per formula unit, formation energy -1.344 eV/atom

### RbCoBr3
Space group P6_3cm (No. 185), 30 atoms in the conventional cell
Cell: a = 12.640 Å, c = 6.247 Å
Rb ×6; neighbours 12 Br at 3.61–3.99 Å
Co ×2; neighbours 6 Br at 2.58 Å
Co ×4; neighbours 6 Br at 2.58 Å
Br ×12; neighbours 2 Co at 2.58 Å, 4 Rb at 3.65–3.89 Å
Br ×6; neighbours 2 Co at 2.58 Å, 4 Rb at 3.61–3.99 Å
Volume 144.1 Å³ per formula unit, formation energy -1.252 eV/atom

### Rb2CoBr4
Space group Pnma (No. 62), 28 atoms in the conventional cell
Cell: a = 9.634 Å, b = 7.477 Å, c = 13.196 Å
Rb ×4; neighbours 8 Br at 3.42–3.79 Å
Rb ×4; neighbours 9 Br at 3.39–3.92 Å
Co ×4; neighbours 4 Br at 2.39–2.41 Å
Br ×8; neighbours 1 Co at 2.39 Å, 4 Rb at 3.46–3.61 Å
Br ×4; neighbours 1 Co at 2.39 Å, 4 Rb at 3.42–3.92 Å
Br ×4; neighbours 1 Co at 2.41 Å, 5 Rb at 3.39–3.79 Å
Volume 237.6 Å³ per formula unit, formation energy -1.478 eV/atom

### RbCoBr3
Space group P-3c1 (No. 165), 30 atoms in the conventional cell
Cell: a = 12.640 Å, c = 6.247 Å
Rb ×6; neighbours 12 Br at 3.63–3.96 Å
Co ×4; neighbours 6 Br at 2.58 Å
Co ×2; neighbours 6 Br at 2.58 Å
Br ×12; neighbours 2 Co at 2.58 Å, 4 Rb at 3.63–3.96 Å
Br ×6; neighbours 2 Co at 2.58 Å, 4 Rb at 3.64–3.79 Å
Volume 144.1 Å³ per formula unit, formation energy -1.252 eV/atom

* * *

## Crystal structure

CrBr2
Space group P4_2/mnm (No. 136), 6 atoms in the conventional cell
Cell: a = 6.695 Å, c = 3.677 Å
Cr ×2 at 0.5000 0.5000 0.0000; neighbours 6 Br at 2.53–3.00 Å
Br ×4 at 0.8171 0.8171 0.0000; neighbours 3 Cr at 2.53–3.00 Å
Volume 82.4 Å³ per formula unit, formation energy -0.971 eV/atom
Same arrangement of atoms: PuCl2, PuBr2, TcO2, PuI2